Crystal structure (calculated, machine-learned potential, ±0.7 kcal/mol per atom)

Cu2C4NCl3
Space group P1 (No. 1), 40 atoms in the conventional cell
Cell: a = 6.244 Å, b = 7.192 Å, c = 16.545 Å, α = 90.32 °, β = 92.15 °, γ = 90.64 °
Cu ×1; neighbours 1 C at 1.89 Å, 2 Cl at 2.20–2.71 Å
Cu ×1; neighbours 1 C at 1.97 Å, 3 Cl at 2.26–2.31 Å
Cu ×1; neighbours 2 C at 2.02–2.17 Å, 1 N at 2.04 Å, 2 Cl at 2.26–2.64 Å
Cu ×1; neighbours 1 C at 1.96 Å, 3 Cl at 2.26–2.40 Å
Cu ×1; neighbours 2 C at 1.89–1.95 Å, 2 Cl at 2.15–2.86 Å
Cu ×1; neighbours 1 C at 1.89 Å, 2 Cl at 2.17–2.59 Å
Cu ×1; neighbours 1 C at 1.86 Å, 1 Cl at 2.14 Å
Cu ×1; neighbours 1 C at 1.91 Å, 3 Cl at 2.25–2.59 Å
C ×1; neighbours 1 C at 1.41 Å, 1 N at 1.55 Å, 1 Cu at 1.89 Å
C ×1; neighbours 2 C at 1.48–1.55 Å, 1 N at 1.49 Å, 1 Cu at 1.97 Å
C ×1; neighbours 2 C at 1.47–1.51 Å, 1 N at 1.51 Å, 1 Cu at 1.89 Å
C ×1; neighbours 2 C at 1.47–1.48 Å, 1 N at 1.64 Å, 1 Cu at 1.89 Å
C ×1; neighbours 2 C at 1.41–1.44 Å, 1 Cl at 1.68 Å
C ×1; neighbours 2 C at 1.46–1.48 Å, 2 Cu at 1.96–2.17 Å
C ×1; neighbours 2 C at 1.40–1.47 Å, 1 Cl at 1.68 Å
C ×1; neighbours 2 C at 1.44–1.47 Å, 1 N at 1.65 Å
C ×1; neighbours 1 N at 1.40 Å, 1 C at 1.51 Å, 1 Cu at 1.86 Å
C ×1; neighbours 2 C at 1.46–1.54 Å, 1 N at 1.52 Å, 1 Cu at 1.95 Å
C ×1; neighbours 1 C at 1.51 Å, 1 N at 1.55 Å, 1 Cu at 1.91 Å
C ×1; neighbours 2 C at 1.45–1.48 Å, 1 N at 1.65 Å
C ×1; neighbours 1 C at 1.40 Å, 1 N at 1.43 Å, 1 Cl at 1.67 Å
C ×1; neighbours 2 C at 1.44 Å, 1 N at 1.54 Å, 1 Cl at 1.66 Å
C ×1; neighbours 2 C at 1.44–1.51 Å, 1 N at 1.51 Å, 1 Cl at 1.69 Å
C ×1; neighbours 1 N at 1.44 Å, 2 C at 1.54 Å, 1 Cu at 2.02 Å
N ×1; neighbours 3 C at 1.40–1.55 Å
N ×1; neighbours 3 C at 1.44–1.52 Å
N ×1; neighbours 3 C at 1.43–1.55 Å, 1 Cu at 2.04 Å
N ×1; neighbours 4 C at 1.54–1.65 Å
Cl ×1; neighbours 2 Cu at 2.15–2.71 Å
Cl ×1; neighbours 2 Cu at 2.17–2.31 Å
Cl ×1; neighbours 3 Cu at 2.14–2.86 Å
Cl ×1; neighbours 4 Cu at 2.26–2.64 Å
Cl ×1; neighbours 1 C at 1.68 Å
Cl ×1; neighbours 2 Cu at 2.25 Å
Cl ×1; neighbours 1 C at 1.68 Å
Cl ×1; neighbours 2 Cu at 2.27–2.29 Å
Cl ×1; neighbours 1 C at 1.69 Å
Cl ×1; neighbours 3 Cu at 2.26–2.40 Å
Cl ×1; neighbours 1 C at 1.67 Å
Cl ×1; neighbours 1 C at 1.66 Å
Volume 185.6 Å³ per formula unit, formation energy 140 kcal/mol